## Relaxed crystal structures (computed, from a machine-learned potential, ±3 kJ/mol per atom)

### MoW3Te4Se2S2
Space group P3m1 (No. 156), 12 atoms in the conventional cell
Cell: a = 3.353 Å, c = 35.767 Å
Te ×1 at 0.6667 0.3333 0.7132; neighbours 3 W at 2.69 Å
Te ×1 at 0.0000 0.0000 0.4089; neighbours 3 Mo at 2.69 Å
Te ×1 at 0.0000 0.0000 0.5132; neighbours 3 Mo at 2.69 Å
Te ×1 at 0.6667 0.3333 0.6086; neighbours 3 W at 2.69 Å
Mo ×1 at 0.6667 0.3333 0.4611; neighbours 6 Te at 2.69 Å, 6 Mo at 3.35 Å
W ×1 at 0.6667 0.3333 0.1035; neighbours 6 Se at 2.54 Å
W ×1 at 0.0000 0.0000 0.2774; neighbours 6 S at 2.45 Å
W ×1 at 0.0000 0.0000 0.6610; neighbours 6 Te at 2.69 Å, 6 W at 3.35 Å
Se ×1 at 0.0000 0.0000 0.0575; neighbours 3 W at 2.54 Å
Se ×1 at 0.0000 0.0000 0.1495; neighbours 3 W at 2.54 Å
S ×1 at 0.6667 0.3333 0.3195; neighbours 3 W at 2.45 Å
S ×1 at 0.6667 0.3333 0.2354; neighbours 3 W at 2.45 Å
Volume 348.2 Å³ per formula unit, formation energy -484 kJ/mol

---

### MoWTe2SeS
Space group P3m1 (No. 156), 12 atoms in the conventional cell
Cell: a = 3.353 Å, c = 35.823 Å
Te ×1 at 0.6667 0.3333 0.7123; neighbours 3 Mo at 2.68 Å
Te ×1 at 0.0000 0.0000 0.4088; neighbours 3 W at 2.69 Å
Te ×1 at 0.0000 0.0000 0.5133; neighbours 3 W at 2.69 Å
Te ×1 at 0.6667 0.3333 0.6082; neighbours 3 Mo at 2.69 Å
Mo ×1 at 0.6667 0.3333 0.1041; neighbours 6 Se at 2.54 Å
Mo ×1 at 0.0000 0.0000 0.6604; neighbours 6 Te at 2.68 Å, 6 Mo at 3.35 Å
W ×1 at 0.6667 0.3333 0.4610; neighbours 6 Te at 2.69 Å, 6 W at 3.35 Å
W ×1 at 0.0000 0.0000 0.2775; neighbours 6 S at 2.45 Å
Se ×1 at 0.0000 0.0000 0.0583; neighbours 3 Mo at 2.54 Å
Se ×1 at 0.0000 0.0000 0.1498; neighbours 3 Mo at 2.54 Å
S ×1 at 0.6667 0.3333 0.3195; neighbours 3 W at 2.45 Å
S ×1 at 0.6667 0.3333 0.2355; neighbours 3 W at 2.45 Å
Volume 174.4 Å³ per formula unit, formation energy -260 kJ/mol

---

### MoW3Te4Se2S2
Space group P3m1 (No. 156), 12 atoms in the conventional cell
Cell: a = 3.357 Å, c = 35.687 Å
Te ×1 at 0.0000 0.0000 0.3374; neighbours 3 W at 2.69 Å
Te ×1 at 0.0000 0.0000 0.7055; neighbours 3 W at 2.69 Å
Te ×1 at 0.0000 0.0000 0.2326; neighbours 3 W at 2.69 Å
Te ×1 at 0.0000 0.0000 0.6009; neighbours 3 W at 2.69 Å
Mo ×1 at 0.0000 0.0000 0.0958; neighbours 6 Se at 2.54 Å
W ×1 at 0.0000 0.0000 0.4688; neighbours 6 S at 2.45 Å
W ×1 at 0.3333 0.6667 0.2850; neighbours 6 Te at 2.69 Å, 6 W at 3.36 Å
W ×1 at 0.3333 0.6667 0.6532; neighbours 6 Te at 2.69 Å, 6 W at 3.36 Å
Se ×1 at 0.3333 0.6667 0.0500; neighbours 3 Mo at 2.54 Å
Se ×1 at 0.3333 0.6667 0.1418; neighbours 3 Mo at 2.54 Å
S ×1 at 0.3333 0.6667 0.4267; neighbours 3 W at 2.45 Å
S ×1 at 0.3333 0.6667 0.5110; neighbours 3 W at 2.45 Å
Volume 348.4 Å³ per formula unit, formation energy -461 kJ/mol

---

### MoWTe2SeS
Space group P3m1 (No. 156), 12 atoms in the conventional cell
Cell: a = 3.354 Å, c = 36.213 Å
Te ×1 at 0.3333 0.6667 0.7119; neighbours 3 W at 2.69 Å
Te ×1 at 0.6667 0.3333 0.4111; neighbours 3 Mo at 2.69 Å
Te ×1 at 0.6667 0.3333 0.5142; neighbours 3 Mo at 2.69 Å
Te ×1 at 0.3333 0.6667 0.6087; neighbours 3 W at 2.69 Å
Mo ×1 at 0.3333 0.6667 0.1047; neighbours 6 S at 2.45 Å
Mo ×1 at 0.3333 0.6667 0.4627; neighbours 6 Te at 2.69 Å, 6 Mo at 3.35 Å
W ×1 at 0.6667 0.3333 0.2753; neighbours 6 Se at 2.54 Å
W ×1 at 0.6667 0.3333 0.6604; neighbours 6 Te at 2.69 Å, 6 W at 3.35 Å
Se ×1 at 0.3333 0.6667 0.3207; neighbours 3 W at 2.54 Å
Se ×1 at 0.3333 0.6667 0.2298; neighbours 3 W at 2.54 Å
S ×1 at 0.6667 0.3333 0.0632; neighbours 3 Mo at 2.45 Å
S ×1 at 0.6667 0.3333 0.1462; neighbours 3 Mo at 2.45 Å
Volume 176.4 Å³ per formula unit, formation energy -252 kJ/mol